# Relaxed crystal structures (computed, from a machine-learned potential, ±0.05 eV/atom)

### YNiP
Space group P2_1 (No. 4), 12 atoms in the conventional cell
Cell: a = 3.904 Å, b = 10.334 Å, c = 5.424 Å, β = 110.82 °
Y ×2 at 0.9066 0.6031 0.0636; neighbours 5 P at 2.70–2.96 Å, 6 Ni at 2.87–3.55 Å, 8 Y at 3.46–4.63 Å
Y ×2 at 0.7793 0.3233 0.3702; neighbours 6 Ni at 2.75–3.75 Å, 6 P at 2.86–3.22 Å, 8 Y at 3.46–4.63 Å
Ni ×2 at 0.2139 0.5314 0.6459; neighbours 3 P at 2.28–2.37 Å, 1 Ni at 2.69 Å, 6 Y at 2.82–3.75 Å
Ni ×2 at 0.4607 0.7997 0.2126; neighbours 3 P at 2.18–2.34 Å, 1 Ni at 2.69 Å, 6 Y at 2.75–3.55 Å
P ×2 at 0.3672 0.1195 0.5090; neighbours 3 Ni at 2.28–2.34 Å, 6 Y at 2.88–3.22 Å
P ×2 at 0.8784 0.8728 0.0675; neighbours 3 Ni at 2.18–2.37 Å, 5 Y at 2.70–3.15 Å
Volume 51.1 Å³ per formula unit, formation energy -1.151 eV/atom

---

### YNiP
Space group P6_3/mmc (No. 194), 12 atoms in the conventional cell
Cell: a = 3.894 Å, c = 15.242 Å
Y ×2 at 0.0000 0.0000 0.5000; neighbours 6 P at 2.92 Å, 6 Ni at 2.99 Å, 8 Y at 3.81–3.89 Å
Y ×2 at 0.0000 0.0000 0.2500; neighbours 6 Ni at 2.91 Å, 6 P at 2.97 Å, 8 Y at 3.81–3.89 Å
Ni ×4 at 0.3333 0.6667 0.3710; neighbours 3 P at 2.25 Å, 6 Y at 2.91–2.99 Å
P ×4 at 0.3333 0.6667 0.8775; neighbours 3 Ni at 2.25 Å, 6 Y at 2.92–2.97 Å
Volume 50.0 Å³ per formula unit, formation energy -1.331 eV/atom
Same arrangement of atoms: NdNiAs, TmNiAs, TmNiP, PrNiAs

---

### YbNi2P2
Space group I4/mmm (No. 139), 10 atoms in the conventional cell
Cell: a = 3.840 Å, c = 9.325 Å
Yb ×2 at 0.5000 0.5000 0.5000; neighbours 10 P at 2.94–3.53 Å, 8 Ni at 3.02 Å, 4 Yb at 3.84 Å
Ni ×4 at 0.0000 0.5000 0.7500; neighbours 4 P at 2.27 Å, 4 Ni at 2.72 Å, 4 Yb at 3.02 Å
P ×4 at 0.5000 0.5000 0.8790; neighbours 1 P at 2.26 Å, 4 Ni at 2.27 Å, 5 Yb at 2.94–3.53 Å
Volume 68.8 Å³ per formula unit, formation energy -0.966 eV/atom
Same arrangement of atoms: GdIr2Si2, GdFe2Si2, ErRu2P2, NdOs2Si2

---

### Zr9Ni2P4
Space group P4/mbm (No. 127), 30 atoms in the conventional cell
Cell: a = 12.001 Å, c = 3.661 Å
Zr ×2 at 0.0000 0.0000 0.0000; neighbours 4 P at 2.77 Å, 10 Zr at 3.10–3.66 Å
Zr ×8 at 0.1042 0.1806 0.5000; neighbours 2 Ni at 2.69 Å, 4 P at 2.69–2.78 Å, 11 Zr at 3.10–3.66 Å
Zr ×4 at 0.0963 0.4037 0.0000; neighbours 1 Ni at 2.69 Å, 2 P at 2.81 Å, 11 Zr at 3.17–3.66 Å
Zr ×4 at 0.3814 0.1186 0.5000; neighbours 4 P at 2.74 Å, 2 Ni at 2.82 Å, 11 Zr at 3.17–4.03 Å
Ni ×4 at 0.2551 0.2449 0.0000; neighbours 2 P at 2.32 Å, 7 Zr at 2.69–2.82 Å
P ×8 at 0.2246 0.0544 0.0000; neighbours 1 Ni at 2.32 Å, 8 Zr at 2.69–2.81 Å
Volume 263.6 Å³ per formula unit, formation energy -1.079 eV/atom
Same arrangement of atoms: Zr9Co2P4

# Relaxed crystal structure

ZrNi2P2
Space group I4/mmm (No. 139), 10 atoms in the conventional cell
Cell: a = 3.678 Å, c = 9.515 Å
Zr ×2 at 0.0000 0.0000 0.0000; neighbours 8 P at 2.83 Å, 8 Ni at 3.01 Å, 4 Zr at 3.68 Å
Ni ×4 at 0.5000 0.0000 0.2500; neighbours 4 P at 2.23 Å, 4 Ni at 2.60 Å, 4 Zr at 3.01 Å
P ×4 at 0.5000 0.5000 0.1170; neighbours 1 P at 2.23 Å, 4 Ni at 2.23 Å, 4 Zr at 2.83 Å
Volume 64.4 Å³ per formula unit, formation energy −0.911 eV/atom
Same arrangement of atoms: ErCu2Ge2, CaAl2Ga2, CeZn2Al2, ErMn2Si2